# Crystal structures of Li2Cu3C3O9 (computed, ±7 meV/atom)

1) P1, 184.3 Å³ per formula unit, relative energy 0 meV/atom
   Li: 4 to 5 O at 1.84–2.37 Å
   Cu: 2 to 5 O at 1.82–2.43 Å
   C: 3 O at 1.23–1.33 Å
   O: 1 C at 1.23–1.33 Å, 0 to 2 Cu at 1.82–2.43 Å, 0 to 2 Li at 1.84–2.37 Å
2) P1, 179.2 Å³ per formula unit, relative energy 4 meV/atom
   Li: 4 O at 1.88–2.10 Å
   Cu: 2 to 5 O at 1.87–2.36 Å
   C: 3 O at 1.25–1.32 Å
   O: 1 C at 1.25–1.32 Å, 1 to 2 Cu at 1.87–2.36 Å, 0 to 2 Li at 1.88–2.10 Å
3) P1, 180.0 Å³ per formula unit, relative energy 8 meV/atom
   Li: 4 to 5 O at 1.83–2.29 Å
   Cu: 2 to 5 O at 1.86–2.43 Å
   C: 3 O at 1.24–1.33 Å
   O: 1 C at 1.24–1.33 Å, 0 to 2 Li at 1.83–2.29 Å, 0 to 2 Cu at 1.86–2.43 Å

---

# Crystal structures of Li2Cu3F8 (±2 kcal/mol)

1) P-1, 149.7 Å³ per formula unit, relative energy 1.1 kcal/mol; a = 5.079 Å, b = 5.781 Å, c = 6.248 Å, α = 63.0 °, β = 87.0 °, γ = 67.7 °
   Li: 4 F at 1.83–1.95 Å
   Cu: 6 F at 1.88–2.34 Å
   F: 0 to 2 Li at 1.83–1.95 Å, 2 to 3 Cu at 1.88–2.34 Å

2) P4_32_12, 147.3 Å³ per formula unit, relative energy 0.0 kcal/mol; a = 8.099 Å, c = 8.982 Å
   Li: 4 F at 1.83–1.95 Å
   Cu: 5 to 6 F at 1.87–2.24 Å
   F: 1 Li at 1.83–1.95 Å, 2 Cu at 1.87–2.24 Å

3) P1, 147.3 Å³ per formula unit, relative energy 15.0 kcal/mol; a = 5.006 Å, b = 5.518 Å, c = 5.794 Å, α = 76.3 °, β = 81.9 °, γ = 71.7 °
   Li: 4 to 5 F at 1.77–2.05 Å
   Cu: 4 to 5 F at 1.84–2.19 Å
   F: 1 to 3 Cu at 1.84–2.19 Å, 0 to 2 Li at 1.77–2.05 Å

4) Cc, 142.6 Å³ per formula unit, relative energy 1.6 kcal/mol; a = 6.221 Å, b = 10.278 Å, c = 8.925 Å, β = 90.3 °
   Li: 4 to 6 F at 1.88–2.23 Å
   Cu: 6 F at 1.86–2.30 Å
   F: 2 to 3 Cu at 1.86–2.30 Å, 0 to 2 Li at 1.88–2.23 Å

---

# Crystal structures of Li2Cu3P4O14 (±7 meV/atom)

1) P2_1/c, 248.0 Å³ per formula unit, energy above the lowest 0 meV/atom; a = 7.135 Å, b = 7.996 Å, c = 9.075 Å, β = 106.7 °
   Li: 5 O at 1.99–2.27 Å
   Cu: 5 to 6 O at 1.94–2.29 Å
   P: 4 O at 1.50–1.62 Å
   O: 1 to 2 P at 1.50–1.62 Å, 0 to 1 Li at 1.99–2.27 Å, 0 to 2 Cu at 1.94–2.29 Å
2) P-1, 246.1 Å³ per formula unit, energy above the lowest 5 meV/atom; a = 5.306 Å, b = 6.182 Å, c = 16.039 Å, α = 93.6 °, β = 94.5 °, γ = 109.5 °
   Li: 4 O at 1.91–2.19 Å
   Cu: 5 O at 1.90–2.31 Å
   P: 4 O at 1.49–1.62 Å
   O: 1 to 2 P at 1.49–1.62 Å, 0 to 2 Cu at 1.90–2.31 Å, 0 to 3 Li at 1.91–2.19 Å

---

# Crystal structures of Li2CuAsO4 (±5 kJ/mol)

a) P2_1/c, 88.0 Å³ per formula unit, energy above the lowest 0.0 kJ/mol; a = 5.474 Å, b = 5.116 Å, c = 12.586 Å, β = 92.3 °
   Li (0.159, 0.682, 0.378): 4 O at 1.93–2.03 Å
   Li (0.663, 0.687, 0.251): 4 O at 1.94–2.02 Å
   Cu (0.618, 0.761, 0.489): 4 O at 1.94–2.36 Å
   As (0.844, 0.192, 0.367): 4 O at 1.68–1.70 Å
   O (0.133, 0.297, 0.363): 1 As at 1.68 Å, 2 Li at 1.94–1.98 Å, 1 Cu at 2.28 Å
   O (0.839, 0.860, 0.375): 1 As at 1.70 Å, 2 Li at 1.97–2.00 Å, 1 Cu at 1.98 Å
   O (0.716, 0.187, 0.976): 1 As at 1.69 Å, 1 Li at 1.93 Å, 2 Cu at 1.94–2.36 Å
   O (0.682, 0.293, 0.258): 1 As at 1.69 Å, 3 Li at 1.96–2.03 Å

b) P2_1, 92.9 Å³ per formula unit, energy above the lowest 39.8 kJ/mol; a = 5.851 Å, b = 5.058 Å, c = 6.281 Å, β = 92.1 °
   Li (0.049, 0.981, 0.322): 4 O at 1.93–2.04 Å
   Li (0.202, 0.472, 0.032): 4 O at 1.91–2.15 Å
   Cu (0.364, 0.573, 0.495): 2 O at 1.86–1.88 Å
   As (0.264, 0.988, 0.794): 4 O at 1.67–1.70 Å
   O (0.111, 0.139, 0.598): 1 As at 1.68 Å, 2 Li at 1.93–2.04 Å
   O (0.151, 0.078, 0.024): 1 As at 1.67 Å, 3 Li at 2.01–2.15 Å
   O (0.246, 0.654, 0.762): 1 As at 1.70 Å, 1 Cu at 1.88 Å, 2 Li at 1.95–1.99 Å
   O (0.544, 0.069, 0.785): 1 As at 1.69 Å, 1 Cu at 1.86 Å, 1 Li at 1.91 Å

---

# Crystal structures of Li2CuF4 (±1.1 kcal/mol)

1) Pc, 69.5 Å³ per formula unit, energy above the lowest 0.0 kcal/mol; a = 5.593 Å, b = 5.205 Å, c = 5.448 Å, β = 118.8 °
   Li (0.556, 0.703, 0.082): 5 F at 1.87–2.09 Å
   Li (0.285, 0.236, 0.020): 6 F at 1.91–2.17 Å
   Cu (0.991, 0.241, 0.456): 5 F at 1.89–2.20 Å
   F (0.636, 0.619, 0.756): 3 Li at 1.87–2.08 Å, 1 Cu at 1.89 Å
   F (0.168, 0.588, 0.776): 1 Cu at 1.91 Å, 3 Li at 2.02–2.17 Å
   F (0.344, 0.097, 0.701): 3 Li at 1.91–2.05 Å, 1 Cu at 1.92 Å
   F (0.894, 0.128, 0.733): 2 Li at 1.88–2.06 Å, 2 Cu at 1.93–2.20 Å

2) Cmce, 68.8 Å³ per formula unit, energy above the lowest 4.7 kcal/mol; a = 8.280 Å, b = 5.765 Å, c = 5.763 Å
   Li (0.250, 0.745, 0.750): 6 F at 2.02–2.07 Å
   Cu (0.500, 0.500, 0.000): 6 F at 1.88–2.19 Å
   F (0.267, 0.500, 0.000): 1 Cu at 1.93 Å, 4 Li at 2.02–2.06 Å
   F (0.000, 0.770, 0.232): 2 Cu at 1.88–2.19 Å, 2 Li at 2.07 Å

3) P2_1/c, 73.3 Å³ per formula unit, energy above the lowest 4.0 kcal/mol; a = 5.561 Å, b = 5.453 Å, c = 10.920 Å, β = 117.7 °
   Li (0.379, 0.099, 0.762): 4 F at 1.85–1.93 Å
   Li (0.120, 0.295, 0.497): 4 F at 1.83–1.97 Å
   Cu (0.751, 0.361, 0.118): 5 F at 1.89–2.30 Å
   F (0.572, 0.660, 0.110): 1 Li at 1.85 Å, 2 Cu at 1.89–2.30 Å
   F (0.525, 0.802, 0.853): 3 Li at 1.88–1.93 Å, 1 Cu at 1.92 Å
   F (0.948, 0.043, 0.369): 2 Li at 1.88 Å, 1 Cu at 1.89 Å
   F (0.068, 0.583, 0.401): 2 Li at 1.83–1.97 Å, 1 Cu at 1.89 Å

4) I4_1/amd, 64.7 Å³ per formula unit, energy above the lowest 1.6 kcal/mol; a = 6.202 Å, c = 6.727 Å; origin choice 2
   Li (0.250, 0.750, 0.750): 6 F at 1.95–2.03 Å
   Cu (0.000, 0.750, 0.125): 4 F at 1.91 Å
   F (0.500, 0.543, 0.713): 1 Cu at 1.91 Å, 3 Li at 1.95–2.03 Å

---

# Crystal structures of Li2CuF5 (±1.2 kcal/mol)

A) Pnma, 85.7 Å³ per formula unit, energy above the lowest 12.5 kcal/mol; a = 7.046 Å, b = 5.205 Å, c = 9.348 Å
   Li: 4 to 5 F at 1.81–2.22 Å
   Cu: 6 F at 1.82–1.89 Å
   F: 1 to 2 Cu at 1.82–1.89 Å, 0 to 3 Li at 1.81–2.22 Å
B) P-1, 80.7 Å³ per formula unit, energy above the lowest 0.0 kcal/mol; a = 4.892 Å, b = 5.424 Å, c = 7.295 Å, α = 98.1 °, β = 105.7 °, γ = 115.0 °
   Li: 5 to 6 F at 1.83–2.25 Å
   Cu: 6 F at 1.76–2.32 Å
   F: 1 to 2 Cu at 1.76–2.32 Å, 2 to 3 Li at 1.83–2.25 Å
C) P2_1/c, 88.3 Å³ per formula unit, energy above the lowest 14.0 kcal/mol; a = 7.885 Å, b = 6.842 Å, c = 6.555 Å, β = 93.3 °
   Li: 4 to 6 F at 1.78–2.26 Å
   Cu: 5 F at 1.73–2.29 Å
   F: 0 to 2 Cu at 1.73–2.29 Å, 1 to 3 Li at 1.78–2.26 Å